Relaxed crystal structure (computed, from a machine-learned potential, ±5 kJ/mol per atom)

CoH2SeO4
Space group P2_1/c (No. 14), 32 atoms in the conventional cell
Cell: a = 4.745 Å, b = 13.003 Å, c = 7.295 Å, β = 129.28 °
Co ×4 at 0.2995 0.2336 0.1185
H ×4 at 0.0443 0.6265 0.2748
H ×4 at 0.2296 0.6100 0.5398
Se ×4 at 0.1191 0.6008 0.8842
O ×4 at 0.7600 0.6755 0.6637
O ×4 at 0.2006 0.8252 0.6100
O ×4 at 0.4533 0.8699 0.3775
O ×4 at 0.9936 0.6114 0.3824
Volume 87.1 Å³ per formula unit, formation energy -871 kJ/mol

Relaxed crystal structures (±0.05 eV per atom)

### MnC4IO4
Space group P2_1/c (No. 14), 80 atoms in the conventional cell
Cell: a = 9.652 Å, b = 11.878 Å, c = 12.616 Å, β = 108.14 °
Mn ×4 at 0.6054 0.8715 0.8120; neighbours 4 C at 1.80–1.88 Å, 2 I at 2.69 Å
Mn ×4 at 0.1688 0.6331 0.2062; neighbours 4 C at 1.81–1.88 Å, 2 I at 2.68 Å
C ×4 at 0.9655 0.2200 0.3921; neighbours 1 O at 1.14 Å, 1 Mn at 1.81 Å
C ×4 at 0.2544 0.2118 0.2168; neighbours 1 O at 1.15 Å, 1 Mn at 1.80 Å
C ×4 at 0.7429 0.9611 0.9053; neighbours 1 O at 1.14 Å, 1 Mn at 1.82 Å
C ×4 at 0.4045 0.0342 0.3099; neighbours 1 O at 1.14 Å, 1 Mn at 1.88 Å
C ×4 at 0.3921 0.2243 0.0696; neighbours 1 O at 1.14 Å, 1 Mn at 1.87 Å
C ×4 at 0.8222 0.4644 0.9074; neighbours 1 O at 1.14 Å, 1 Mn at 1.87 Å
C ×4 at 0.0297 0.9524 0.7351; neighbours 1 O at 1.15 Å, 1 Mn at 1.81 Å
C ×4 at 0.8289 0.2301 0.1757; neighbours 1 O at 1.14 Å, 1 Mn at 1.88 Å
I ×4 at 0.3828 0.9874 0.8473; neighbours 2 Mn at 2.68–2.70 Å
I ×4 at 0.3893 0.7479 0.6746; neighbours 2 Mn at 2.69 Å
O ×4 at 0.4069 0.5216 0.8835; neighbours 1 C at 1.14 Å
O ×4 at 0.1687 0.7115 0.8950; neighbours 1 C at 1.14 Å
O ×4 at 0.9487 0.7263 0.5452; neighbours 1 C at 1.14 Å
O ×4 at 0.8204 0.9751 0.4769; neighbours 1 C at 1.14 Å
O ×4 at 0.1678 0.5156 0.5365; neighbours 1 C at 1.14 Å
O ×4 at 0.6150 0.7167 0.0028; neighbours 1 C at 1.14 Å
O ×4 at 0.8376 0.7633 0.2670; neighbours 1 C at 1.15 Å
O ×4 at 0.9404 0.4946 0.2531; neighbours 1 C at 1.15 Å
Volume 171.8 Å³ per formula unit, formation energy −7.98 eV per formula unit

### Li2Fe3SnO8
Space group C2/c (No. 15), 56 atoms in the conventional cell
Cell: a = 10.499 Å, b = 5.909 Å, c = 10.200 Å, β = 108.29 °
Li ×8 at 0.6848 0.2407 0.3138; neighbours 4 O at 1.93–2.13 Å
Fe ×4 at 0.5000 0.0000 0.5000; neighbours 6 O at 2.00–2.06 Å
Fe ×4 at 0.5000 0.5000 0.5000; neighbours 6 O at 1.86–2.10 Å
Fe ×4 at 0.5000 0.7454 0.2500; neighbours 6 O at 1.99–2.05 Å
Sn ×4 at 0.7500 0.7500 0.5000; neighbours 6 O at 2.04–2.09 Å
O ×8 at 0.8984 0.2268 0.3893; neighbours 3 Fe at 1.86–2.06 Å, 1 Li at 2.13 Å
O ×8 at 0.6206 0.7622 0.6124; neighbours 1 Li at 1.95 Å, 2 Fe at 2.00–2.10 Å, 1 Sn at 2.04 Å
O ×8 at 0.6163 0.9720 0.3757; neighbours 1 Li at 1.93 Å, 2 Fe at 1.99–2.02 Å, 1 Sn at 2.04 Å
O ×8 at 0.6134 0.4886 0.8858; neighbours 2 Fe at 1.91–2.05 Å, 1 Li at 2.00 Å, 1 Sn at 2.09 Å
Volume 150.2 Å³ per formula unit, formation energy −25.11 eV per formula unit

### LiFe2B2O6
Space group P1 (No. 1), 44 atoms in the conventional cell
Cell: a = 5.193 Å, b = 8.901 Å, c = 11.057 Å, α = 113.62 °, β = 102.74 °, γ = 90.11 °
Li ×1 at 0.6092 0.9505 0.8989; neighbours 5 O at 1.87–2.47 Å
Li ×1 at 0.9331 0.5635 0.1656; neighbours 4 O at 1.92–2.02 Å
Li ×1 at 0.1066 0.4488 0.8843; neighbours 5 O at 1.88–2.39 Å
Li ×1 at 0.6494 0.3001 0.6020; neighbours 4 O at 1.96–2.07 Å
Fe ×1 at 0.4085 0.7411 0.1295; neighbours 5 O at 1.90–2.12 Å
Fe ×1 at 0.1053 0.7860 0.8734; neighbours 5 O at 1.91–2.13 Å
Fe ×1 at 0.8488 0.8474 0.3817; neighbours 5 O at 1.91–2.22 Å
Fe ×1 at 0.6497 0.6578 0.6308; neighbours 5 O at 1.86–2.04 Å
Fe ×1 at 0.3396 0.3543 0.3730; neighbours 5 O at 1.87–2.20 Å
Fe ×1 at 0.1554 0.1415 0.6293; neighbours 5 O at 1.90–2.09 Å
Fe ×1 at 0.8931 0.2119 0.1377; neighbours 5 O at 1.92–2.19 Å
Fe ×1 at 0.6049 0.2847 0.8868; neighbours 5 O at 1.95–2.18 Å
B ×1 at 0.6497 0.9902 0.6365; neighbours 3 O at 1.34–1.40 Å
B ×1 at 0.8871 0.8784 0.1178; neighbours 3 O at 1.35–1.40 Å
B ×1 at 0.1457 0.4805 0.6318; neighbours 3 O at 1.37–1.39 Å
B ×1 at 0.3986 0.4078 0.1317; neighbours 3 O at 1.38 Å
B ×1 at 0.8519 0.5127 0.3814; neighbours 3 O at 1.34–1.40 Å
B ×1 at 0.6064 0.6078 0.8744; neighbours 3 O at 1.35–1.39 Å
B ×1 at 0.3577 0.0281 0.3824; neighbours 3 O at 1.36–1.38 Å
B ×1 at 0.1051 0.1118 0.8812; neighbours 3 O at 1.35–1.41 Å
O ×1 at 0.1252 0.8559 0.0804; neighbours 1 B at 1.38 Å, 2 Fe at 1.90–2.10 Å
O ×1 at 0.4647 0.8818 0.3243; neighbours 1 B at 1.38 Å, 2 Fe at 1.96–2.02 Å
O ×1 at 0.2517 0.9872 0.8813; neighbours 1 B at 1.35 Å, 1 Li at 1.87 Å, 1 Fe at 1.91 Å
O ×1 at 0.5402 0.8632 0.6508; neighbours 1 B at 1.34 Å, 1 Fe at 1.86 Å, 1 Li at 2.47 Å
O ×1 at 0.8750 0.9781 0.5886; neighbours 1 B at 1.37 Å, 2 Fe at 1.90–2.08 Å
O ×1 at 0.7927 0.7640 0.1590; neighbours 1 B at 1.40 Å, 2 Fe at 1.95–2.22 Å, 1 Li at 1.95 Å
O ×1 at 0.2641 0.5331 0.1124; neighbours 1 B at 1.38 Å, 1 Fe at 1.92 Å, 2 Li at 1.92–2.27 Å
O ×1 at 0.0237 0.6235 0.6632; neighbours 1 B at 1.37 Å, 2 Fe at 1.94–2.13 Å
O ×1 at 0.6997 0.7235 0.8348; neighbours 1 B at 1.39 Å, 1 Li at 1.95 Å, 2 Fe at 2.04–2.08 Å
O ×1 at 0.6230 0.5294 0.4316; neighbours 1 B at 1.40 Å, 2 Fe at 1.94–2.01 Å
O ×1 at 0.9545 0.6335 0.3573; neighbours 1 B at 1.34 Å, 1 Fe at 1.91 Å, 1 Li at 1.93 Å
O ×1 at 0.3711 0.6304 0.9162; neighbours 1 B at 1.39 Å, 1 Li at 1.99 Å, 2 Fe at 2.07–2.12 Å
O ×1 at 0.6412 0.3784 0.1005; neighbours 1 B at 1.38 Å, 1 Li at 2.02 Å, 2 Fe at 2.08–2.13 Å
O ×1 at 0.3868 0.4734 0.5949; neighbours 1 B at 1.39 Å, 2 Fe at 1.99–2.20 Å, 1 Li at 2.07 Å
O ×1 at 0.2803 0.3104 0.1794; neighbours 1 B at 1.38 Å, 2 Fe at 1.97–2.07 Å
O ×1 at 0.9641 0.3651 0.3536; neighbours 1 B at 1.39 Å, 2 Fe at 1.92–2.17 Å
O ×1 at 0.7439 0.4779 0.8717; neighbours 1 B at 1.35 Å, 1 Li at 1.88 Å, 1 Fe at 1.95 Å
O ×1 at 0.1967 0.2264 0.8385; neighbours 1 B at 1.41 Å, 1 Li at 1.92 Å, 2 Fe at 2.08 Å
O ×1 at 0.1358 0.0274 0.4309; neighbours 1 B at 1.38 Å, 2 Fe at 1.99 Å
O ×1 at 0.4797 0.1741 0.4008; neighbours 1 B at 1.36 Å, 1 Fe at 1.87 Å, 1 Li at 2.03 Å
O ×1 at 0.0351 0.3483 0.6429; neighbours 1 B at 1.37 Å, 1 Fe at 1.90 Å, 2 Li at 1.96–2.39 Å
O ×1 at 0.7410 0.9987 0.1063; neighbours 1 B at 1.35 Å, 1 Fe at 1.92 Å, 1 Li at 2.10 Å
O ×1 at 0.5381 0.1398 0.6685; neighbours 1 B at 1.40 Å, 2 Fe at 1.94–2.18 Å, 1 Li at 1.98 Å
O ×1 at 0.8680 0.1296 0.9204; neighbours 1 B at 1.38 Å, 1 Li at 1.99 Å, 2 Fe at 2.03–2.19 Å
Volume 113.6 Å³ per formula unit, formation energy −24.02 eV per formula unit

### Dy5Ir19P12
Space group P-62m (No. 189), 36 atoms in the conventional cell
Cell: a = 12.576 Å, c = 3.930 Å
Dy ×2 at 0.3333 0.6667 0.5000; neighbours 6 P at 2.94 Å, 12 Ir at 3.08–3.66 Å, 2 Dy at 3.93 Å
Dy ×3 at 0.0000 0.8169 0.0000; neighbours 6 P at 2.94–3.01 Å, 10 Ir at 3.03–3.38 Å, 4 Dy at 3.93–3.99 Å
P ×3 at 0.0000 0.6435 0.5000; neighbours 7 Ir at 2.28–2.59 Å, 2 Dy at 2.94 Å
P ×6 at 0.5163 0.6876 0.0000; neighbours 7 Ir at 2.25–2.83 Å, 2 Dy at 2.94 Å
P ×3 at 0.0000 0.1785 0.5000; neighbours 5 Ir at 2.24–2.39 Å, 4 Dy at 3.01 Å
Ir ×6 at 0.5072 0.8672 0.0000; neighbours 4 P at 2.25–2.59 Å, 5 Ir at 2.79–2.89 Å, 3 Dy at 3.08–3.38 Å
Ir ×3 at 0.0000 0.4626 0.5000; neighbours 5 P at 2.28–2.83 Å, 8 Ir at 2.81–2.97 Å, 2 Dy at 3.66 Å
Ir ×3 at 0.0000 0.2869 0.0000; neighbours 4 P at 2.33–2.39 Å, 6 Ir at 2.78–2.96 Å, 2 Dy at 3.16 Å
Ir ×6 at 0.6245 0.8051 0.5000; neighbours 4 P at 2.34–2.43 Å, 5 Ir at 2.78–2.97 Å, 3 Dy at 3.13–3.17 Å
Ir ×1 at 0.0000 0.0000 0.5000; neighbours 3 P at 2.24 Å, 6 Dy at 3.03 Å
Volume 538.3 Å³ per formula unit, formation energy −29.19 eV per formula unit
Same arrangement of atoms: Y5Ru19P12, Ca5Rh19P12, Er5Ru19P12, Ca5Ir19P12

### Pb2Te3O8
Space group Cmcm (No. 63), 156 atoms in the conventional cell
Cell: a = 19.406 Å, b = 7.071 Å, c = 18.629 Å
Te ×8 at 0.8887 0.4341 0.2500; neighbours 3 O at 1.86–1.90 Å
Te ×16 at 0.6125 0.3444 0.5842; neighbours 4 O at 1.86–2.30 Å
Te ×8 at 0.0000 0.7034 0.0728; neighbours 3 O at 1.86–1.89 Å
Te ×4 at 0.5000 0.3899 0.2500; neighbours 4 O at 1.85–2.14 Å
Pb ×8 at 0.6920 0.4887 0.2500; neighbours 7 O at 2.36–3.05 Å
Pb ×16 at 0.6931 0.8669 0.5904; neighbours 8 O at 2.34–3.04 Å
O ×8 at 0.8371 0.6564 0.2500; neighbours 1 Te at 1.86 Å, 4 Pb at 2.42–3.05 Å
O ×8 at 0.9271 0.0578 0.2500; neighbours 1 Te at 1.85 Å, 1 Pb at 2.36 Å
O ×16 at 0.5733 0.9275 0.8864; neighbours 1 Te at 1.86 Å, 1 Pb at 2.40 Å
O ×16 at 0.6705 0.5358 0.6166; neighbours 1 Te at 1.86 Å, 3 Pb at 2.43–2.94 Å
O ×16 at 0.6642 0.1879 0.6780; neighbours 2 Te at 1.90–2.30 Å, 2 Pb at 2.71–2.85 Å
O ×8 at 0.5000 0.5868 0.8647; neighbours 2 Te at 1.89–2.14 Å
O ×8 at 0.9169 0.0000 0.5000; neighbours 2 Te at 2.00 Å
O ×16 at 0.8241 0.7005 0.5313; neighbours 1 Te at 1.88 Å, 3 Pb at 2.34–3.01 Å
Volume 213.0 Å³ per formula unit, formation energy −15.54 eV per formula unit

### Ba2TbHfO6
Space group Pn-3 (No. 201), 40 atoms in the conventional cell, origin choice 2
Cell: a = 8.448 Å
Ba ×2 at 0.2500 0.2500 0.2500; neighbours 12 O at 2.99 Å
Ba ×6 at 0.7500 0.7500 0.2500; neighbours 12 O at 2.92–3.05 Å
Tb ×4 at 0.0000 0.0000 0.0000; neighbours 6 O at 2.15 Å
Hf ×4 at 0.5000 0.5000 0.5000; neighbours 6 O at 2.08 Å
O ×24 at 0.9945 0.0056 0.2538; neighbours 1 Hf at 2.08 Å, 1 Tb at 2.15 Å, 4 Ba at 2.92–3.05 Å
Volume 150.8 Å³ per formula unit, formation energy −35.34 eV per formula unit
Same arrangement of atoms: Ba2InBiO6, Ba2CeZrO6, Ba2SmBiO6, Ba2NdWO6